# Crystal structures of CaYAl3O7 (calculated, ±7 meV/atom)

A) P2_1, 147.5 Å³ per formula unit, energy above the lowest 0 meV/atom; a = 5.030 Å, b = 7.647 Å, c = 7.671 Å, β = 90.7 °
   Ca: 8 O at 2.36–3.11 Å
   Y: 8 O at 2.28–2.71 Å
   Al: 4 O at 1.72–1.77 Å
   O: 1 to 2 Al at 1.72–1.77 Å, 0 to 2 Y at 2.28–2.71 Å, 0 to 2 Ca at 2.36–3.11 Å
B) Cmm2, 147.6 Å³ per formula unit, energy above the lowest 5 meV/atom; a = 10.829 Å, b = 10.843 Å, c = 5.030 Å
   Ca: 8 O at 2.40–2.89 Å
   Y: 8 O at 2.29–2.82 Å
   Al: 4 O at 1.72–1.76 Å
   O: 1 to 2 Al at 1.72–1.76 Å, 0 to 2 Ca at 2.40–2.89 Å, 0 to 2 Y at 2.29–2.82 Å

# Crystal structures of CaYCd2 (±3 kJ/mol)

1) Fm-3m, 104.8 Å³ per formula unit, energy above the lowest 4.4 kJ/mol
   Ca: 8 Cd at 3.24 Å, 6 Y at 3.74 Å
   Y: 8 Cd at 3.24 Å, 6 Ca at 3.74 Å
   Cd: 4 Y at 3.24 Å, 4 Ca at 3.24 Å
2) P4/mmm, 104.9 Å³ per formula unit, energy above the lowest 0.0 kJ/mol
   Ca: 8 Cd at 3.24 Å, 2 Ca at 3.72 Å, 4 Y at 3.76 Å
   Y: 8 Cd at 3.24 Å, 2 Y at 3.72 Å, 4 Ca at 3.76 Å
   Cd: 4 Ca at 3.24 Å, 4 Y at 3.24 Å

# Crystal structures of CaYPd2 (±7 meV/atom)

1) Fm-3m, 83.9 Å³ per formula unit, energy above the lowest 14 meV/atom
   Ca: 8 Pd at 3.01 Å, 6 Y at 3.47 Å
   Y: 8 Pd at 3.01 Å, 6 Ca at 3.47 Å
   Pd: 4 Y at 3.01 Å, 4 Ca at 3.01 Å, 6 Pd at 3.47 Å
2) Amm2, 89.3 Å³ per formula unit, energy above the lowest 0 meV/atom
   Ca: 7 Pd at 2.94–3.05 Å, 6 Y at 3.69–3.75 Å, 2 Ca at 3.80 Å
   Y: 7 Pd at 2.96–3.02 Å, 6 Ca at 3.69–3.75 Å, 4 Y at 3.80–4.40 Å
   Pd: 2 Pd at 2.81 Å, 3 Ca at 2.94–3.05 Å, 4 Y at 2.96 Å
   Pd: 2 Pd at 2.81 Å, 4 Ca at 2.98 Å, 3 Y at 2.99–3.02 Å

# Crystal structures of CaYb3 (±0.6 kcal/mol)

a) Cmmm, 163.9 Å³ per formula unit, relative energy 0.0 kcal/mol; a = 7.736 Å, b = 10.969 Å, c = 3.862 Å
   Ca (0.000, 0.000, 0.500): 2 Ca at 3.86 Å, 10 Yb at 3.87 Å
   Yb (0.250, 0.250, 0.000): 8 Yb at 3.86 Å, 4 Ca at 3.87 Å
   Yb (0.000, 0.500, 0.500): 10 Yb at 3.86 Å, 2 Ca at 3.87 Å
b) I4/mmm, 163.9 Å³ per formula unit, relative energy 0.2 kcal/mol; a = 5.481 Å, c = 10.913 Å
   Ca (0.000, 0.000, 0.000): 12 Yb at 3.87 Å
   Yb (0.500, 0.000, 0.750): 4 Ca at 3.87 Å, 8 Yb at 3.87 Å
   Yb (0.500, 0.500, 0.000): 8 Yb at 3.87 Å, 4 Ca at 3.88 Å
c) P6_3/mmc, 163.8 Å³ per formula unit, relative energy 0.0 kcal/mol; a = 7.749 Å, c = 6.300 Å
   Ca (0.667, 0.333, 0.250): 12 Yb at 3.87 Å
   Yb (0.332, 0.166, 0.750): 8 Yb at 3.86–3.89 Å, 4 Ca at 3.87 Å
d) Pm-3m, 164.0 Å³ per formula unit, relative energy 0.2 kcal/mol; a = 5.474 Å
   Ca (0.500, 0.500, 0.500): 12 Yb at 3.87 Å
   Yb (0.500, 0.000, 0.000): 4 Ca at 3.87 Å, 8 Yb at 3.87 Å

# Crystal structures of CaZn2 (±0.5 kcal/mol)

a) Imma, 63.7 Å³ per formula unit, relative energy 0.0 kcal/mol
   Ca: 12 Zn at 3.13–3.34 Å, 4 Ca at 3.75–3.81 Å
   Zn: 4 Zn at 2.63–2.80 Å, 6 Ca at 3.13–3.34 Å

b) P6_3/mmc, 60.3 Å³ per formula unit, relative energy 1.1 kcal/mol
   Ca: 12 Zn at 3.19–3.27 Å, 4 Ca at 3.40 Å
   Zn: 6 Zn at 2.75 Å, 6 Ca at 3.27 Å
   Zn: 6 Zn at 2.75–2.80 Å, 6 Ca at 3.19–3.27 Å

# Crystal structures of CaZn3 (±0.6 kcal/mol)

A) P1, 80.1 Å³ per formula unit, energy above the lowest 0.0 kcal/mol; a = 7.243 Å, b = 8.988 Å, c = 10.659 Å, α = 69.0 °, β = 81.9 °, γ = 89.8 °
   Ca: 11 to 14 Zn at 2.90–3.72 Å, 2 to 6 Ca at 3.67–4.40 Å
   Zn: 4 to 7 Zn at 2.46–3.05 Å, 3 to 6 Ca at 2.90–3.72 Å

B) Fm-3m, 74.1 Å³ per formula unit, energy above the lowest 5.1 kcal/mol; a = 6.669 Å
   Ca: 14 Zn at 2.89–3.33 Å
   Zn: 4 to 8 Zn at 2.89 Å, 4 to 6 Ca at 2.89–3.33 Å

C) Pm-3m, 80.4 Å³ per formula unit, energy above the lowest 10.9 kcal/mol; a = 4.317 Å
   Ca: 12 Zn at 3.05 Å, 6 Ca at 4.32 Å
   Zn: 4 Ca at 3.05 Å

D) P6_3/mmc, 80.0 Å³ per formula unit, energy above the lowest 0.9 kcal/mol; a = 6.473 Å, c = 4.412 Å
   Ca: 12 Zn at 3.08–3.25 Å, 6 Ca at 4.34 Å
   Zn: 6 Zn at 2.72–2.75 Å, 4 Ca at 3.08–3.25 Å